## Crystal structures (computed, machine-learned potential, ±5 kJ/mol per atom)

ErTmIn2
Space group Fm-3m (No. 225), 16 atoms in the conventional cell
Cell: a = 7.364 Å
Er ×4 at 0.5000 0.0000 0.5000; neighbours 8 In at 3.19 Å, 6 Tm at 3.68 Å
Tm ×4 at 0.5000 0.0000 0.0000; neighbours 8 In at 3.19 Å, 6 Er at 3.68 Å
In ×8 at 0.7500 0.2500 0.7500; neighbours 4 Tm at 3.19 Å, 4 Er at 3.19 Å
Volume 99.8 Å³ per formula unit, formation energy -219 kJ/mol

ErZnIn
Space group P6_3mc (No. 186), 6 atoms in the conventional cell
Cell: a = 4.573 Å, c = 7.155 Å
Er ×2 at 0.0000 0.0000 0.5084; neighbours 6 Zn at 3.00–3.41 Å, 6 In at 3.09–3.29 Å, 8 Er at 3.58–4.57 Å
Zn ×2 at 0.3333 0.6667 0.7076; neighbours 4 In at 2.70–3.03 Å, 6 Er at 3.00–3.41 Å
In ×2 at 0.3333 0.6667 0.2839; neighbours 4 Zn at 2.70–3.03 Å, 6 Er at 3.09–3.29 Å
Volume 64.8 Å³ per formula unit, formation energy -164 kJ/mol

Er2ZnIn
Space group Fm-3m (No. 225), 16 atoms in the conventional cell
Cell: a = 7.212 Å
Er ×8 at 0.2500 0.7500 0.2500; neighbours 4 In at 3.12 Å, 4 Zn at 3.12 Å, 6 Er at 3.61 Å
Zn ×4 at 0.0000 0.5000 0.0000; neighbours 8 Er at 3.12 Å
In ×4 at 0.0000 0.0000 0.0000; neighbours 8 Er at 3.12 Å
Volume 93.8 Å³ per formula unit, formation energy -186 kJ/mol

ErIr2
Space group Fd-3m (No. 227), 24 atoms in the conventional cell, origin choice 2
Cell: a = 7.475 Å
Er ×8 at 0.8750 0.3750 0.3750; neighbours 12 Ir at 3.10 Å, 4 Er at 3.24 Å
Ir ×16 at 0.0000 0.5000 0.0000; neighbours 6 Ir at 2.64 Å, 6 Er at 3.10 Å
Volume 52.2 Å³ per formula unit, formation energy -234 kJ/mol

Er3Ir2
Space group I4/mcm (No. 140), 140 atoms in the conventional cell
Cell: a = 11.024 Å, c = 24.744 Å
Er ×32 at 0.0708 0.2073 0.4273; neighbours 6 Ir at 2.85–3.34 Å, 9 Er at 3.42–3.69 Å
Er ×32 at 0.2126 0.0778 0.3051; neighbours 6 Ir at 2.73–3.37 Å, 9 Er at 3.22–3.85 Å
Er ×8 at 0.3437 0.8437 0.0000; neighbours 5 Ir at 2.67–3.92 Å, 10 Er at 3.43–3.71 Å
Er ×8 at 0.5000 0.0000 0.3868; neighbours 6 Ir at 2.85–3.15 Å, 11 Er at 3.38–3.85 Å
Er ×4 at 0.5000 0.0000 0.2500; neighbours 4 Ir at 2.89 Å, 10 Er at 3.38–3.55 Å
Ir ×16 at 0.8177 0.3177 0.3935; neighbours 8 Er at 2.67–3.16 Å, 1 Ir at 3.21 Å
Ir ×16 at 0.6564 0.1564 0.3130; neighbours 10 Er at 2.89–3.37 Å, 1 Ir at 3.21 Å
Ir ×8 at 0.0923 0.5923 0.0000; neighbours 9 Er at 2.83–3.92 Å, 1 Ir at 2.88 Å
Ir ×8 at 0.0000 0.0000 0.3663; neighbours 8 Er at 2.85–2.92 Å, 2 Ir at 2.88–3.31 Å
Ir ×4 at 0.5000 0.5000 0.0000; neighbours 8 Er at 3.01 Å, 2 Ir at 3.31 Å
Ir ×4 at 0.0000 0.0000 0.2500; neighbours 8 Er at 2.84 Å, 2 Ir at 2.88 Å
Volume 107.4 Å³ per formula unit, formation energy -383 kJ/mol

Er5Ir3
Space group P6_3/mcm (No. 193), 16 atoms in the conventional cell
Cell: a = 8.187 Å, c = 6.075 Å
Er ×4 at 0.6667 0.3333 0.5000; neighbours 6 Ir at 2.95 Å, 8 Er at 3.04–3.44 Å
Er ×6 at 0.7423 0.7423 0.2500; neighbours 5 Ir at 2.82–3.23 Å, 10 Er at 3.44–3.70 Å
Ir ×6 at 0.3915 0.3915 0.2500; neighbours 9 Er at 2.82–3.23 Å, 2 Ir at 3.52 Å
Volume 176.3 Å³ per formula unit, formation energy -592 kJ/mol

Er5Ir3
Space group P4/ncc (No. 130), 32 atoms in the conventional cell, origin choice 2
Cell: a = 10.735 Å, c = 6.199 Å
Er ×4 at 0.7500 0.2500 0.0000; neighbours 4 Ir at 2.81 Å, 10 Er at 3.10–3.99 Å
Er ×16 at 0.8367 0.5406 0.8719; neighbours 5 Ir at 2.86–3.07 Å, 10 Er at 3.35–3.99 Å
Ir ×4 at 0.2500 0.2500 0.8824; neighbours 8 Er at 2.87–2.90 Å, 2 Ir at 3.10 Å
Ir ×8 at 0.9043 0.4043 0.2500; neighbours 8 Er at 2.81–3.07 Å
Volume 178.6 Å³ per formula unit, formation energy -618 kJ/mol

ErIr
Space group Pm-3m (No. 221), 2 atoms in the conventional cell
Cell: a = 3.362 Å
Er ×1 at 0.5000 0.5000 0.5000; neighbours 8 Ir at 2.91 Å, 6 Er at 3.36 Å
Ir ×1 at 0.0000 0.0000 0.0000; neighbours 8 Er at 2.91 Å, 6 Ir at 3.36 Å
Volume 38.0 Å³ per formula unit, formation energy -165 kJ/mol

## Crystal structure (±3 kJ/mol per atom)

### ErIrO3
Space group R3 (No. 146), 15 atoms in the conventional cell
Cell: a = 5.190 Å, c = 7.909 Å
Er ×3 at 0.3333 0.6667 0.5773; neighbours 6 O at 2.30 Å
Ir ×3 at 0.3333 0.6667 0.1817; neighbours 6 O at 2.05 Å
O ×9 at 0.4136 0.0139 0.0248; neighbours 2 Ir at 2.05 Å, 2 Er at 2.30 Å
Volume 61.5 Å³ per formula unit, formation energy -964 kJ/mol